Relaxed crystal structures (calculated, ±0.03 eV/atom)

### Na2VBPO7
Space group P2_1/m (No. 11), 24 atoms in the conventional cell
Cell: a = 5.353 Å, b = 6.282 Å, c = 9.027 Å, β = 92.60 °
Na ×4 at 0.7390 0.0033 0.2754; neighbours 6 O at 2.15–2.95 Å
V ×2 at 0.2814 0.7500 0.1664; neighbours 6 O at 1.83–2.07 Å
B ×2 at 0.2210 0.7500 0.4226; neighbours 3 O at 1.29–1.44 Å
P ×2 at 0.2213 0.2500 0.0604; neighbours 4 O at 1.52–1.54 Å
O ×2 at 0.8139 0.2500 0.4372; neighbours 1 B at 1.29 Å, 2 Na at 2.15 Å
O ×2 at 0.4508 0.7500 0.3477; neighbours 1 B at 1.43 Å, 1 V at 1.83 Å, 2 Na at 2.33 Å
O ×2 at 0.0364 0.7500 0.3018; neighbours 1 B at 1.44 Å, 1 V at 1.83 Å, 2 Na at 2.26 Å
O ×2 at 0.6346 0.7500 0.0808; neighbours 1 P at 1.52 Å, 1 V at 2.07 Å, 2 Na at 2.42 Å
O ×2 at 0.9375 0.2500 0.0285; neighbours 1 P at 1.53 Å, 1 V at 2.07 Å, 2 Na at 2.95 Å
O ×4 at 0.2978 0.0535 0.1544; neighbours 1 P at 1.54 Å, 1 V at 1.91 Å, 1 Na at 2.58 Å
Volume 151.6 Å³ per formula unit, formation energy -2.456 eV/atom

### NaZnBP2O9
Space group P6_1 (No. 169), 84 atoms in the conventional cell
Cell: a = 9.659 Å, c = 14.492 Å
Na ×6 at 0.8102 0.3120 0.6950; neighbours 5 O at 2.33–2.57 Å
Zn ×6 at 0.4939 0.5060 0.7569; neighbours 4 O at 1.90–1.95 Å
B ×6 at 0.1662 0.8393 0.7558; neighbours 4 O at 1.46–1.48 Å
P ×6 at 0.6201 0.7721 0.6051; neighbours 4 O at 1.51–1.57 Å
P ×6 at 0.8432 0.2415 0.0771; neighbours 4 O at 1.51–1.56 Å
O ×6 at 0.4862 0.6253 0.6514; neighbours 1 P at 1.52 Å, 1 Zn at 1.94 Å, 1 Na at 2.33 Å
O ×6 at 0.8605 0.3930 0.0336; neighbours 1 P at 1.52 Å, 1 Zn at 1.95 Å, 1 Na at 2.35 Å
O ×6 at 0.6335 0.9251 0.6411; neighbours 1 P at 1.51 Å, 1 Zn at 1.95 Å
O ×6 at 0.7028 0.0926 0.0385; neighbours 1 P at 1.51 Å, 1 Zn at 1.90 Å
O ×6 at 0.7843 0.7844 0.6146; neighbours 1 B at 1.46 Å, 1 P at 1.54 Å
O ×6 at 0.9940 0.2281 0.0616; neighbours 1 B at 1.46 Å, 1 P at 1.54 Å
O ×6 at 0.5685 0.7463 0.5010; neighbours 1 B at 1.48 Å, 1 P at 1.57 Å, 1 Na at 2.45 Å
O ×6 at 0.8217 0.2575 0.1824; neighbours 1 B at 1.46 Å, 1 P at 1.56 Å
O ×6 at 0.6496 0.7202 0.9692; neighbours 2 Na at 2.50–2.57 Å
Volume 195.2 Å³ per formula unit, formation energy -2.132 eV/atom

### NaPbB5O9
Space group P2_1/c (No. 14), 64 atoms in the conventional cell
Cell: a = 6.498 Å, b = 12.951 Å, c = 8.545 Å, β = 104.88 °
Na ×4 at 0.4646 0.4109 0.6283; neighbours 7 O at 2.37–2.70 Å
B ×4 at 0.4174 0.2550 0.8800; neighbours 3 O at 1.35–1.37 Å
B ×4 at 0.9118 0.0632 0.1311; neighbours 3 O at 1.33–1.40 Å
B ×4 at 0.1630 0.3877 0.2730; neighbours 4 O at 1.44–1.50 Å
B ×4 at 0.5469 0.6511 0.8552; neighbours 4 O at 1.45–1.50 Å
B ×4 at 0.2090 0.5506 0.7476; neighbours 3 O at 1.34–1.39 Å
Pb ×4 at 0.9099 0.2898 0.9434; neighbours 7 O at 2.19–2.83 Å
O ×4 at 0.5092 0.2437 0.7533; neighbours 2 B at 1.37–1.50 Å, 1 Na at 2.40 Å, 1 Pb at 2.76 Å
O ×4 at 0.8335 0.1543 0.0710; neighbours 1 B at 1.33 Å, 1 Pb at 2.19 Å, 1 Na at 2.70 Å
O ×4 at 0.2299 0.3717 0.1271; neighbours 2 B at 1.44 Å, 1 Pb at 2.50 Å
O ×4 at 0.4201 0.5622 0.7795; neighbours 2 B at 1.34–1.47 Å, 1 Na at 2.41 Å
O ×4 at 0.2515 0.1936 0.8962; neighbours 2 B at 1.37–1.50 Å, 1 Na at 2.50 Å, 1 Pb at 2.67 Å
O ×4 at 0.0717 0.6259 0.7710; neighbours 2 B at 1.37–1.48 Å, 2 Pb at 2.65–2.83 Å
O ×4 at 0.2269 0.4872 0.3502; neighbours 2 B at 1.37–1.46 Å, 2 Na at 2.37–2.67 Å
O ×4 at 0.1303 0.4558 0.6821; neighbours 2 B at 1.39 Å, 1 Na at 2.40 Å
O ×4 at 0.5033 0.3280 0.9912; neighbours 2 B at 1.35–1.46 Å, 1 Pb at 2.82 Å
Volume 173.7 Å³ per formula unit, formation energy -2.534 eV/atom